# Relaxed crystal structures (calculated, from a machine-learned potential, ±0.03 eV per atom)

P6N6Cl10O
Space group P2_1/c (No. 14), 92 atoms in the conventional cell
Cell: a = 10.835 Å, b = 9.043 Å, c = 21.062 Å, β = 102.90 °
P ×4 at 0.4004 0.7110 0.9733; neighbours 2 N at 1.57 Å, 1 O at 1.61 Å, 1 Cl at 1.98 Å
P ×4 at 0.3368 0.9018 0.3441; neighbours 2 N at 1.57 Å, 1 O at 1.59 Å, 1 Cl at 2.00 Å
P ×4 at 0.2358 0.8885 0.5452; neighbours 2 N at 1.58 Å, 2 Cl at 1.98–2.00 Å
P ×4 at 0.8262 0.1458 0.0335; neighbours 2 N at 1.58 Å, 2 Cl at 1.99 Å
P ×4 at 0.1182 0.0643 0.3165; neighbours 2 N at 1.58 Å, 2 Cl at 1.99 Å
P ×4 at 0.6806 0.6371 0.2380; neighbours 2 N at 1.58 Å, 2 Cl at 1.99 Å
N ×4 at 0.8249 0.8488 0.7356; neighbours 2 P at 1.58 Å
N ×4 at 0.3581 0.9111 0.5173; neighbours 2 P at 1.57 Å
N ×4 at 0.8645 0.2312 0.4883; neighbours 2 P at 1.58 Å
N ×4 at 0.6914 0.3455 0.5500; neighbours 2 P at 1.58 Å
N ×4 at 0.7945 0.4451 0.1403; neighbours 2 P at 1.58 Å
N ×4 at 0.4024 0.4844 0.8056; neighbours 2 P at 1.57 Å
Cl ×4 at 0.8524 0.5805 0.9554; neighbours 1 P at 1.98 Å
Cl ×4 at 0.0427 0.0310 0.7287; neighbours 1 P at 1.99 Å
Cl ×4 at 0.3215 0.7066 0.2984; neighbours 1 P at 2.00 Å
Cl ×4 at 0.7124 0.1557 0.3596; neighbours 1 P at 2.00 Å
Cl ×4 at 0.5701 0.7130 0.5153; neighbours 1 P at 1.98 Å
Cl ×4 at 0.4044 0.3322 0.2819; neighbours 1 P at 1.99 Å
Cl ×4 at 0.1596 0.0521 0.0066; neighbours 1 P at 2.00 Å
Cl ×4 at 0.3273 0.3927 0.6690; neighbours 1 P at 2.00 Å
Cl ×4 at 0.0407 0.6331 0.3846; neighbours 1 P at 1.99 Å
Cl ×4 at 0.0602 0.2928 0.8754; neighbours 1 P at 1.99 Å
O ×4 at 0.4341 0.8658 0.4105; neighbours 2 P at 1.59–1.61 Å
Volume 502.9 Å³ per formula unit, formation energy -16.90 eV per formula unit

---

PtPN5ClO6
Space group P-1 (No. 2), 28 atoms in the conventional cell
Cell: a = 6.083 Å, b = 8.196 Å, c = 9.001 Å, α = 82.41 °, β = 85.54 °, γ = 89.30 °
P ×2 at 0.7445 0.0509 0.4100; neighbours 3 O at 1.45–1.64 Å, 1 N at 1.73 Å
Pt ×2 at 0.1359 0.8769 0.2519; neighbours 3 N at 1.80–1.97 Å, 1 O at 2.08 Å
N ×2 at 0.9634 0.4749 0.5558; neighbours 1 N at 1.10 Å
N ×2 at 0.4991 0.4545 0.4514; neighbours 1 N at 1.22 Å, 1 Cl at 1.76 Å
N ×2 at 0.9663 0.8231 0.1111; neighbours 1 Pt at 1.80 Å
N ×2 at 0.6444 0.1286 0.9109; neighbours 1 O at 1.17 Å, 1 Pt at 1.91 Å
N ×2 at 0.3256 0.9455 0.4007; neighbours 1 O at 1.40 Å, 1 P at 1.73 Å, 1 Pt at 1.97 Å
Cl ×2 at 0.4070 0.4331 0.7217; neighbours 1 N at 1.76 Å
O ×2 at 0.2745 0.3103 0.1432; neighbours 1 O at 1.21 Å
O ×2 at 0.8342 0.5690 0.8930; neighbours 1 O at 1.21 Å
O ×2 at 0.7222 0.1567 0.0196; neighbours 1 N at 1.17 Å
O ×2 at 0.8586 0.8866 0.4017; neighbours 1 P at 1.52 Å, 1 Pt at 2.08 Å
O ×2 at 0.5034 0.0463 0.3417; neighbours 1 N at 1.40 Å, 1 P at 1.64 Å
O ×2 at 0.1513 0.7962 0.6592; neighbours 1 P at 1.45 Å
Volume 221.8 Å³ per formula unit, formation energy 1.59 eV per formula unit